## Crystal structures (calculated, ±0.05 eV per atom)

CeMn2Ge4O12
Space group P4/nbm (No. 125), 38 atoms in the conventional cell
Cell: a = 9.815 Å, c = 4.884 Å
Ce ×2; neighbours 8 O at 2.33 Å
Mn ×4; neighbours 6 O at 2.12–2.41 Å
Ge ×8; neighbours 4 O at 1.73–1.78 Å
O ×16; neighbours 1 Ge at 1.73 Å, 1 Mn at 2.12 Å, 1 Ce at 2.33 Å
O ×8; neighbours 2 Ge at 1.78 Å, 1 Mn at 2.41 Å
Volume 235.2 Å³ per formula unit, formation energy -44.34 eV per formula unit

Ce3Ni4Ge4
Space group Immm (No. 71), 22 atoms in the conventional cell
Cell: a = 4.077 Å, b = 4.161 Å, c = 23.871 Å
Ce ×4; neighbours 7 Ge at 3.10–3.61 Å, 8 Ni at 3.14–3.17 Å, 6 Ce at 4.08–4.16 Å
Ce ×2; neighbours 4 Ni at 3.11 Å, 8 Ge at 3.17 Å, 8 Ce at 4.08–4.16 Å
Ni ×4; neighbours 3 Ge at 2.35–2.38 Å, 6 Ce at 3.11–3.17 Å
Ni ×4; neighbours 4 Ge at 2.38–2.43 Å, 4 Ni at 2.91 Å, 4 Ce at 3.14 Å
Ge ×4; neighbours 5 Ni at 2.38–2.43 Å, 5 Ce at 3.13–3.61 Å
Ge ×4; neighbours 2 Ni at 2.35 Å, 1 Ge at 2.52 Å, 6 Ce at 3.10–3.17 Å
Volume 202.5 Å³ per formula unit, formation energy -9.13 eV per formula unit

CeNiGe
Space group P6_3/mmc (No. 194), 6 atoms in the conventional cell
Cell: a = 4.196 Å, c = 7.732 Å
Ce ×2; neighbours 6 Ni at 3.10 Å, 6 Ge at 3.10 Å, 8 Ce at 3.87–4.20 Å
Ni ×2; neighbours 3 Ge at 2.42 Å, 6 Ce at 3.10 Å
Ge ×2; neighbours 3 Ni at 2.42 Å, 6 Ce at 3.10 Å
Volume 58.9 Å³ per formula unit, formation energy -2.49 eV per formula unit